Crystal structure (computed, machine-learned potential, ±0.03 eV/atom)

Na6Zr4Ti4Si7S5O48
Space group P1 (No. 1), 222 atoms in the conventional cell
Cell: a = 8.775 Å, b = 15.226 Å, c = 22.230 Å, α = 89.55 °, β = 89.91 °, γ = 89.97 °
Na: neighbours 5 to 8 O at 2.22–3.02 Å
Zr: neighbours 6 O at 1.94–2.33 Å
Ti: neighbours 6 O at 1.74–2.33 Å
Si: neighbours 4 O at 1.58–1.68 Å
S: neighbours 4 O at 1.43–1.51 Å
O: neighbours 0 to 1 Si at 1.58–1.68 Å, 0 to 1 Zr at 1.94–2.33 Å, 0 to 2 Na at 2.22–3.02 Å, 0 to 1 Ti at 1.74–2.33 Å, 0 to 1 S at 1.43–1.51 Å
Volume 990.1 Å³ per formula unit, formation energy -2.725 eV/atom

* * *

Crystal structures (±1.2 kcal/mol per atom)

CNSCl
Space group P2_1/c (No. 14), 32 atoms in the conventional cell
Cell: a = 7.352 Å, b = 13.093 Å, c = 6.151 Å, β = 113.58 °
C ×4; neighbours 1 N at 1.48 Å, 1 C at 1.52 Å, 1 Cl at 1.76 Å, 1 S at 1.83 Å
C ×4; neighbours 1 N at 1.27 Å, 1 C at 1.52 Å, 1 Cl at 1.73 Å
S ×4; neighbours 2 N at 1.64–1.72 Å
S ×4; neighbours 1 N at 1.71 Å, 1 C at 1.83 Å
N ×4; neighbours 1 C at 1.48 Å, 2 S at 1.71 Å
N ×4; neighbours 1 C at 1.27 Å, 1 S at 1.64 Å
Cl ×4; neighbours 1 C at 1.73 Å
Cl ×4; neighbours 1 C at 1.76 Å
Volume 67.8 Å³ per formula unit, formation energy 25 kcal/mol

Al2H4P2O11
Space group Pbca (No. 61), 152 atoms in the conventional cell
Cell: a = 9.299 Å, b = 9.842 Å, c = 19.635 Å
Al ×8; neighbours 4 O at 1.72–1.77 Å
Al ×8; neighbours 6 O at 1.82–2.01 Å
P ×8; neighbours 4 O at 1.51–1.53 Å
P ×8; neighbours 4 O at 1.51–1.55 Å
H ×8; neighbours 1 O at 0.97 Å
H ×8; neighbours 1 O at 0.97 Å
H ×8; neighbours 1 O at 0.98 Å
H ×8; neighbours 1 O at 0.99 Å
O ×8; neighbours 1 P at 1.51 Å, 1 Al at 1.82 Å
O ×8; neighbours 1 P at 1.53 Å, 1 Al at 1.74 Å
O ×8; neighbours 1 P at 1.52 Å, 1 Al at 1.72 Å
O ×8; neighbours 1 P at 1.52 Å, 1 Al at 1.73 Å
O ×8; neighbours 1 P at 1.52 Å, 1 Al at 1.88 Å
O ×8; neighbours 1 P at 1.55 Å, 1 Al at 1.77 Å
O ×8; neighbours 1 P at 1.53 Å, 1 Al at 1.86 Å
O ×8; neighbours 1 P at 1.51 Å, 1 Al at 1.85 Å
O ×8; neighbours 2 H at 0.97 Å, 1 Al at 2.01 Å
O ×8; neighbours 2 H at 0.98 Å, 1 Al at 1.92 Å
O ×8
Volume 224.6 Å³ per formula unit, formation energy -931 kcal/mol

Pa
Space group I4/mmm (No. 139), 2 atoms in the conventional cell
Cell: a = 3.950 Å, c = 3.207 Å
Pa ×2; neighbours 14 Pa at 3.21–3.95 Å
Volume 25.0 Å³ per formula unit, formation energy 0 kcal/mol
Same arrangement of atoms: Pr